## Relaxed crystal structures (computed, machine-learned potential, ±5 kJ/mol per atom)

### Fe7C3
Space group P6_3mc (No. 186), 20 atoms in the conventional cell
Cell: a = 6.844 Å, c = 4.454 Å
Fe ×6 at 0.5454 0.4546 0.8174
Fe ×6 at 0.8762 0.7525 0.4923
Fe ×2 at 0.3333 0.6667 0.8138
C ×6 at 0.1870 0.3739 0.5898
Volume 90.3 Å³ per formula unit, formation energy 126 kJ/mol
Same arrangement of atoms: Rh7B3, Ru7B3, Sr7Ag3, Tc7B3

### Fe3C
Space group Pnma (No. 62), 16 atoms in the conventional cell
Cell: a = 4.942 Å, b = 7.112 Å, c = 4.716 Å
Fe ×8 at 0.1634 0.4223 0.8485
Fe ×4 at 0.4255 0.7500 0.8554
C ×4 at 0.0000 0.5000 0.5000
Volume 41.4 Å³ per formula unit, formation energy 72 kJ/mol

### Ho2Fe14Ga3C2
Space group C2/m (No. 12), 42 atoms in the conventional cell
Cell: a = 9.739 Å, b = 8.545 Å, c = 6.535 Å, β = 99.03 °
Ho ×4 at 0.8457 0.5000 0.6579
Ga ×2 at 0.5000 0.5000 0.5000
Ga ×4 at 0.7500 0.2500 0.0000
Fe ×4 at 0.5928 0.5000 0.9053
Fe ×4 at 0.1551 0.5000 0.8474
Fe ×8 at 0.9027 0.7499 0.3460
Fe ×4 at 0.0000 0.7010 0.0000
Fe ×8 at 0.1410 0.1438 0.2833
C ×4 at 0.7500 0.7500 0.5000
Volume 268.5 Å³ per formula unit, formation energy -272 kJ/mol